## Crystal structure (calculated, machine-learned potential, ±0.03 eV per atom)

Na2SeO9
Space group P1 (No. 1), 48 atoms in the conventional cell
Cell: a = 7.155 Å, b = 7.897 Å, c = 13.415 Å, α = 88.86 °, β = 85.58 °, γ = 86.63 °
Na ×1 at 0.4362 0.6258 0.8508
Na ×1 at 0.5885 0.3655 0.3357
Na ×1 at 0.4241 0.4242 0.5775
Na ×1 at 0.5381 0.5599 0.1056
Na ×1 at 0.9938 0.4964 0.9941
Na ×1 at 0.9774 0.5239 0.4911
Na ×1 at 0.4908 0.0543 0.7569
Na ×1 at 0.5583 0.9495 0.2554
Se ×1 at 0.9782 0.5804 0.2401
Se ×1 at 0.0104 0.5856 0.7384
Se ×1 at 0.4215 0.9829 0.0168
Se ×1 at 0.5707 0.0136 0.5102
O ×1 at 0.6024 0.6990 0.6709
O ×1 at 0.3085 0.2704 0.1670
O ×1 at 0.3389 0.6619 0.3765
O ×1 at 0.6593 0.3217 0.9043
O ×1 at 0.9011 0.1827 0.0796
O ×1 at 0.0972 0.8277 0.7178
O ×1 at 0.8781 0.9616 0.9126
O ×1 at 0.1126 0.1036 0.3520
O ×1 at 0.9570 0.1787 0.7283
O ×1 at 0.8502 0.7976 0.3011
O ×1 at 0.1768 0.8572 0.0445
O ×1 at 0.8194 0.1245 0.5235
O ×1 at 0.1299 0.5119 0.6376
O ×1 at 0.8435 0.5724 0.1474
O ×1 at 0.5345 0.0989 0.4003
O ×1 at 0.4740 0.9057 0.9059
O ×1 at 0.8966 0.4539 0.3286
O ×1 at 0.1357 0.5345 0.8330
O ×1 at 0.4509 0.1359 0.5928
O ×1 at 0.5378 0.8645 0.0952
O ×1 at 0.2602 0.4018 0.1084
O ×1 at 0.6791 0.5868 0.6028
O ×1 at 0.5369 0.3237 0.8350
O ×1 at 0.4711 0.6609 0.3007
O ×1 at 0.6815 0.4804 0.9396
O ×1 at 0.3156 0.5056 0.4179
O ×1 at 0.4941 0.2599 0.1819
O ×1 at 0.7054 0.8331 0.6817
O ×1 at 0.1919 0.9945 0.3003
O ×1 at 0.8636 0.8113 0.9235
O ×1 at 0.8909 0.1266 0.1638
O ×1 at 0.2600 0.8347 0.7521
O ×1 at 0.7822 0.2853 0.5100
O ×1 at 0.2205 0.7020 0.0179
O ×1 at 0.0945 0.1758 0.7750
O ×1 at 0.8602 0.7913 0.3979
Volume 188.6 Å³ per formula unit, formation energy -7.55 eV per formula unit

## Crystal structure (±0.7 kcal/mol per atom)

Na2Se2O7
Space group P-1 (No. 2), 22 atoms in the conventional cell
Cell: a = 6.912 Å, b = 6.927 Å, c = 7.019 Å, α = 82.57 °, β = 65.46 °, γ = 82.05 °
Na ×2 at 0.2690 0.6490 0.6025; neighbours 6 O at 2.34–2.38 Å
Na ×2 at 0.7409 0.9244 0.7636; neighbours 6 O at 2.37–2.75 Å
Se ×2 at 0.7559 0.8603 0.2768; neighbours 4 O at 1.61–1.75 Å
Se ×2 at 0.1977 0.6005 0.1346; neighbours 4 O at 1.60–1.81 Å
O ×2 at 0.6367 0.9667 0.1321; neighbours 1 Se at 1.61 Å, 2 Na at 2.43 Å
O ×2 at 0.6360 0.6895 0.4464; neighbours 1 Se at 1.61 Å, 2 Na at 2.35–2.37 Å
O ×2 at 0.8367 0.0088 0.3828; neighbours 1 Se at 1.62 Å, 3 Na at 2.38–2.75 Å
O ×2 at 0.2541 0.7316 0.2739; neighbours 1 Se at 1.60 Å, 2 Na at 2.34–2.37 Å
O ×2 at 0.0970 0.4014 0.2588; neighbours 1 Se at 1.61 Å, 2 Na at 2.36 Å
O ×2 at 0.3609 0.5825 0.8945; neighbours 1 Se at 1.60 Å, 1 Na at 2.36 Å
O ×2 at 0.9834 0.7470 0.0855; neighbours 2 Se at 1.75–1.81 Å
Volume 150.9 Å³ per formula unit, formation energy -321 kcal/mol